Crystal structures (calculated, from a machine-learned potential, ±0.03 eV/atom)

RbGaS2O8
Space group P321 (No. 150), 12 atoms in the conventional cell
Cell: a = 4.958 Å, c = 8.016 Å
Rb ×1; neighbours 12 O at 2.99–3.18 Å
Ga ×1; neighbours 6 O at 1.94 Å
S ×2; neighbours 4 O at 1.44–1.47 Å
O ×6; neighbours 1 S at 1.47 Å, 1 Ga at 1.94 Å, 1 Rb at 3.18 Å
O ×2; neighbours 1 S at 1.44 Å, 3 Rb at 2.99 Å
Volume 170.7 Å³ per formula unit, formation energy -1.860 eV/atom
Same arrangement of atoms: CsGaS2O8, RbFeSe2O8

NaCoNdWO6
Space group P2_1 (No. 4), 20 atoms in the conventional cell
Cell: a = 5.429 Å, b = 5.507 Å, c = 7.833 Å, β = 90.34 °
Na ×2; neighbours 8 O at 2.33–2.87 Å
Nd ×2; neighbours 10 O at 2.33–3.18 Å
Co ×2; neighbours 6 O at 2.06–2.12 Å
W ×2; neighbours 6 O at 1.81–2.10 Å
O ×2; neighbours 1 W at 1.87 Å, 1 Co at 2.08 Å, 2 Na at 2.36–2.81 Å, 1 Nd at 2.59 Å
O ×2; neighbours 1 Co at 2.09 Å, 1 W at 2.10 Å, 4 Nd at 2.33–3.18 Å
O ×2; neighbours 1 W at 1.81 Å, 1 Co at 2.06 Å, 2 Na at 2.33–2.50 Å
O ×2; neighbours 1 W at 1.99 Å, 1 Co at 2.06 Å, 2 Nd at 2.36–2.52 Å, 1 Na at 2.87 Å
O ×2; neighbours 1 W at 1.95 Å, 1 Co at 2.12 Å, 2 Nd at 2.39–2.51 Å, 1 Na at 2.85 Å
O ×2; neighbours 1 W at 1.85 Å, 1 Co at 2.09 Å, 2 Na at 2.38–2.80 Å, 1 Nd at 2.62 Å
Volume 117.1 Å³ per formula unit, formation energy -2.529 eV/atom

CuLaNb2BrO7
Space group Cmmm (No. 65), 48 atoms in the conventional cell
Cell: a = 7.747 Å, b = 7.773 Å, c = 11.660 Å
La ×4; neighbours 12 O at 2.51–2.98 Å
Nb ×8; neighbours 6 O at 1.77–2.24 Å
Cu ×4; neighbours 2 O at 1.85 Å, 4 Br at 2.67–2.83 Å
Br ×4; neighbours 4 Cu at 2.67–2.83 Å
O ×8; neighbours 2 Nb at 1.99 Å, 2 La at 2.64 Å
O ×4; neighbours 2 Nb at 2.24 Å, 4 La at 2.51–2.98 Å
O ×4; neighbours 2 Nb at 1.96 Å, 2 La at 2.77 Å
O ×4; neighbours 2 Nb at 2.02 Å, 2 La at 2.58 Å
O ×8; neighbours 1 Nb at 1.77 Å, 1 Cu at 1.85 Å
Volume 175.5 Å³ per formula unit, formation energy -2.635 eV/atom

Crystal structure

La2ZrS5
Space group Pnma (No. 62), 32 atoms in the conventional cell
Cell: a = 11.408 Å, b = 8.210 Å, c = 7.349 Å
La ×8; neighbours 9 S at 2.88–3.38 Å
Zr ×4; neighbours 7 S at 2.57–2.72 Å
S ×4; neighbours 1 Zr at 2.57 Å, 4 La at 2.94–2.95 Å
S ×8; neighbours 2 Zr at 2.57–2.72 Å, 3 La at 3.04–3.38 Å
S ×4; neighbours 1 Zr at 2.61 Å, 4 La at 2.97–3.01 Å
S ×4; neighbours 1 Zr at 2.71 Å, 4 La at 2.88–2.92 Å
Volume 172.1 Å³ per formula unit, formation energy -2.287 eV/atom